Crystal structures (calculated, from a machine-learned potential, ±0.05 eV/atom)

MgZnLa2VO6
Space group R3 (No. 146), 33 atoms in the conventional cell
Cell: a = 5.640 Å, c = 16.652 Å
La ×3 at 0.6667 0.3333 0.5450; neighbours 6 O at 2.31–2.51 Å
La ×3 at 0.3333 0.6667 0.3414; neighbours 6 O at 2.33–2.50 Å
Mg ×3 at 0.3333 0.6667 0.5290; neighbours 6 O at 2.06–2.32 Å
V ×3 at 0.6667 0.3333 0.3609; neighbours 6 O at 2.11–2.32 Å
Zn ×3 at 0.0000 0.0000 0.4437; neighbours 3 O at 1.95 Å
O ×9 at 0.0536 0.3891 0.6094; neighbours 1 Mg at 2.06 Å, 1 V at 2.11 Å, 2 La at 2.31–2.33 Å
O ×9 at 0.0031 0.6561 0.4438; neighbours 1 Zn at 1.95 Å, 1 V at 2.32 Å, 1 Mg at 2.32 Å, 2 La at 2.50 Å
Volume 152.9 Å³ per formula unit, formation energy -2.794 eV/atom

TaPtTl
Space group F-43m (No. 216), 12 atoms in the conventional cell
Cell: a = 6.236 Å
Ta ×4 at 0.5000 0.5000 0.0000; neighbours 4 Pt at 2.70 Å, 6 Tl at 3.12 Å
Tl ×4 at 0.0000 0.5000 0.0000; neighbours 4 Pt at 2.70 Å, 6 Ta at 3.12 Å
Pt ×4 at 0.2500 0.7500 0.7500; neighbours 4 Tl at 2.70 Å, 4 Ta at 2.70 Å
Volume 60.6 Å³ per formula unit, formation energy -0.164 eV/atom

NaBaMg14
Space group Amm2 (No. 38), 32 atoms in the conventional cell
Cell: a = 10.695 Å, b = 6.427 Å, c = 11.870 Å
Ba ×2 at 0.5000 0.0000 0.6762; neighbours 2 Na at 3.22 Å, 10 Mg at 3.35–3.50 Å
Na ×2 at 0.5000 0.5000 0.6654; neighbours 2 Ba at 3.22 Å, 10 Mg at 3.27–3.48 Å
Mg ×2 at 0.0000 0.5000 0.6704; neighbours 12 Mg at 3.15–3.44 Å
Mg ×2 at 0.0000 0.0000 0.6702; neighbours 12 Mg at 3.16–3.42 Å
Mg ×4 at 0.5000 0.7471 0.4249; neighbours 8 Mg at 3.18–3.41 Å, 2 Na at 3.27–3.48 Å, 2 Ba at 3.35–3.40 Å
Mg ×4 at 0.0000 0.7538 0.4153; neighbours 12 Mg at 3.12–3.44 Å
Mg ×8 at 0.2312 0.7493 0.5757; neighbours 10 Mg at 3.12–3.49 Å, 1 Na at 3.46 Å, 1 Ba at 3.50 Å
Mg ×4 at 0.2541 0.0000 0.3311; neighbours 11 Mg at 3.22–3.44 Å, 1 Na at 3.28 Å
Mg ×4 at 0.2351 0.5000 0.3367; neighbours 11 Mg at 3.14–3.49 Å, 1 Ba at 3.41 Å
Volume 408.0 Å³ per formula unit, formation energy 0.083 eV/atom

LiTi4O8
Space group Cm (No. 8), 26 atoms in the conventional cell
Cell: a = 12.183 Å, b = 3.837 Å, c = 6.504 Å, β = 106.50 °
Li ×2 at 0.1739 0.5000 0.0084; neighbours 5 O at 1.91–2.18 Å
Ti ×2 at 0.3030 0.5000 0.7112; neighbours 6 O at 1.77–2.37 Å
Ti ×2 at 0.1016 0.0000 0.7036; neighbours 6 O at 1.87–2.11 Å
Ti ×2 at 0.2093 0.0000 0.3096; neighbours 6 O at 1.92–2.12 Å
Ti ×2 at 0.4049 0.5000 0.2990; neighbours 6 O at 1.83–2.11 Å
O ×2 at 0.0610 0.0000 0.3657; neighbours 3 Ti at 1.83–2.11 Å
O ×2 at 0.1351 0.5000 0.7024; neighbours 1 Li at 1.91 Å, 3 Ti at 1.96–2.03 Å
O ×2 at 0.1443 0.0000 0.0040; neighbours 2 Ti at 1.87–1.92 Å, 2 Li at 1.95 Å
O ×2 at 0.4414 0.5000 0.6323; neighbours 3 Ti at 1.87–2.09 Å
O ×2 at 0.2371 0.5000 0.3316; neighbours 4 Ti at 1.95–2.37 Å, 1 Li at 2.02 Å
O ×2 at 0.3502 0.5000 0.9942; neighbours 2 Ti at 1.77–1.90 Å, 1 Li at 2.18 Å
O ×2 at 0.2634 0.0000 0.6501; neighbours 4 Ti at 1.99–2.12 Å
O ×2 at 0.3713 0.0000 0.3079; neighbours 3 Ti at 1.97 Å
Volume 145.8 Å³ per formula unit, formation energy -3.129 eV/atom